## Crystal structure (computed, machine-learned potential, ±1.2 kcal/mol per atom)

### CaMnSb2
Space group Pnma (No. 62), 16 atoms in the conventional cell
Cell: a = 21.960 Å, b = 4.308 Å, c = 4.325 Å
Ca ×4 at 0.6128 0.7500 0.2333; neighbours 8 Sb at 3.27–3.31 Å, 4 Mn at 3.70 Å, 4 Ca at 4.31–4.33 Å
Mn ×4 at 0.7502 0.7500 0.7337; neighbours 4 Sb at 2.76 Å, 4 Mn at 3.05 Å, 4 Ca at 3.70 Å
Sb ×4 at 0.5008 0.7500 0.7297; neighbours 4 Sb at 2.93–3.18 Å, 4 Ca at 3.27–3.30 Å
Sb ×4 at 0.8286 0.7500 0.2339; neighbours 4 Mn at 2.76 Å, 4 Ca at 3.31 Å
Volume 102.3 Å³ per formula unit, formation energy -59 kcal/mol


## Crystal structures (±0.05 eV/atom)

CaMnSb2
Space group P2_1/m (No. 11), 8 atoms in the conventional cell
Cell: a = 4.325 Å, b = 4.309 Å, c = 10.978 Å, β = 90.70 °
Ca ×2 at 0.2408 0.7500 0.7256; neighbours 8 Sb at 3.26–3.31 Å, 4 Mn at 3.70 Å, 4 Ca at 4.31–4.32 Å
Mn ×2 at 0.2502 0.2500 0.9997; neighbours 4 Sb at 2.76 Å, 4 Mn at 3.05 Å, 4 Ca at 3.70 Å
Sb ×2 at 0.2702 0.2500 0.4985; neighbours 4 Sb at 2.93–3.18 Å, 4 Ca at 3.26–3.30 Å
Sb ×2 at 0.2547 0.7500 0.1572; neighbours 4 Mn at 2.76 Å, 4 Ca at 3.31 Å
Volume 102.3 Å³ per formula unit, formation energy -0.637 eV/atom

---

Ca2MnSi2
Space group C2/m (No. 12), 10 atoms in the conventional cell
Cell: a = 7.526 Å, b = 3.723 Å, c = 8.498 Å, β = 92.20 °
Ca ×4 at 0.3616 0.5000 0.6950; neighbours 4 Si at 2.97–3.36 Å, 3 Mn at 3.33–3.83 Å, 9 Ca at 3.72–4.20 Å
Mn ×2 at 0.5000 0.0000 0.0000; neighbours 6 Si at 2.43–2.47 Å, 6 Ca at 3.33–3.83 Å, 2 Mn at 3.72 Å
Si ×4 at 0.3121 0.5000 0.0868; neighbours 3 Mn at 2.43–2.47 Å, 2 Si at 2.53 Å, 4 Ca at 2.97–3.36 Å
Volume 118.9 Å³ per formula unit, formation energy -0.217 eV/atom

---

Ca2MnSi2
Space group P2/m (No. 10), 5 atoms in the conventional cell
Cell: a = 5.328 Å, b = 3.265 Å, c = 6.199 Å, β = 103.99 °
Ca ×2 at 0.3989 0.5000 0.2152; neighbours 6 Si at 3.04–3.17 Å, 2 Mn at 3.07–3.26 Å, 4 Ca at 3.11–3.43 Å
Mn ×1 at 0.0000 0.5000 0.5000; neighbours 4 Si at 2.54 Å, 4 Ca at 3.07–3.26 Å, 2 Mn at 3.27 Å
Si ×2 at 0.1025 0.0000 0.8225; neighbours 2 Mn at 2.54 Å, 6 Ca at 3.04–3.17 Å
Volume 104.7 Å³ per formula unit, formation energy -0.075 eV/atom

---

CaMnSi
Space group P4/nmm (No. 129), 6 atoms in the conventional cell, origin choice 2
Cell: a = 4.185 Å, c = 7.108 Å
Ca ×2 at 0.2500 0.2500 0.3370; neighbours 5 Si at 3.09–3.20 Å, 4 Mn at 3.18 Å, 8 Ca at 3.76–4.19 Å
Mn ×2 at 0.7500 0.2500 0.0000; neighbours 4 Si at 2.58 Å, 4 Mn at 2.96 Å, 4 Ca at 3.18 Å
Si ×2 at 0.2500 0.2500 0.7873; neighbours 4 Mn at 2.58 Å, 5 Ca at 3.09–3.20 Å
Volume 62.2 Å³ per formula unit, formation energy -0.404 eV/atom
Same arrangement of atoms: NaAlSi, SmMnSi, BaMgGe

---

CaMnSn
Space group P4/nmm (No. 129), 6 atoms in the conventional cell, origin choice 2
Cell: a = 4.480 Å, c = 7.471 Å
Ca ×2 at 0.7500 0.7500 0.6679; neighbours 5 Sn at 3.26–3.28 Å, 4 Mn at 3.34 Å, 4 Ca at 4.04 Å
Mn ×2 at 0.2500 0.7500 0.0000; neighbours 4 Sn at 2.82 Å, 4 Mn at 3.17 Å, 4 Ca at 3.34 Å
Sn ×2 at 0.2500 0.2500 0.7716; neighbours 4 Mn at 2.82 Å, 5 Ca at 3.26–3.28 Å
Volume 75.0 Å³ per formula unit, formation energy -0.475 eV/atom
Same arrangement of atoms: NaMnBi

---

CaMn2Te3
Space group P-3m1 (No. 164), 6 atoms in the conventional cell
Cell: a = 4.240 Å, c = 10.417 Å
Ca ×1 at 0.0000 0.0000 0.0000; neighbours 6 Te at 3.12 Å, 6 Ca at 4.24 Å
Mn ×2 at 0.3333 0.6667 0.6594; neighbours 6 Te at 2.93–2.96 Å
Te ×2 at 0.3333 0.6667 0.1863; neighbours 3 Mn at 2.93 Å, 3 Ca at 3.12 Å
Te ×1 at 0.0000 0.0000 0.5000; neighbours 6 Mn at 2.96 Å
Volume 162.2 Å³ per formula unit, formation energy -0.988 eV/atom

---

CaMoN3
Space group P2/m (No. 10), 10 atoms in the conventional cell
Cell: a = 4.389 Å, b = 3.567 Å, c = 10.017 Å, β = 101.12 °
Ca ×2 at 0.1111 0.5000 0.7442; neighbours 6 N at 2.32–2.54 Å
Mo ×2 at 0.6722 0.0000 0.9065; neighbours 5 N at 1.91–2.25 Å, 1 Mo at 2.62 Å
N ×2 at 0.0274 0.0000 0.5600; neighbours 1 N at 1.18 Å, 2 Ca at 2.54 Å
N ×2 at 0.1811 0.0000 0.9007; neighbours 3 Mo at 1.91–2.25 Å, 2 Ca at 2.35 Å
N ×2 at 0.6485 0.5000 0.8243; neighbours 2 Mo at 1.96 Å, 2 Ca at 2.32–2.34 Å
Volume 76.9 Å³ per formula unit, formation energy -0.470 eV/atom

---

Ca3Mo2N4
Space group P-1 (No. 2), 36 atoms in the conventional cell
Cell: a = 5.762 Å, b = 9.360 Å, c = 10.151 Å, α = 93.44 °, β = 95.46 °, γ = 90.03 °
Ca ×2 at 0.5892 0.4268 0.8195; neighbours 6 N at 2.44–2.96 Å
Ca ×2 at 0.9059 0.4107 0.1583; neighbours 6 N at 2.41–2.77 Å
Ca ×2 at 0.6243 0.0943 0.6339; neighbours 4 N at 2.34–2.55 Å
Ca ×2 at 0.8706 0.0683 0.3302; neighbours 5 N at 2.46–2.72 Å
Ca ×2 at 0.7504 0.3982 0.4918; neighbours 6 N at 2.34–3.04 Å
Ca ×2 at 0.7523 0.1097 0.9749; neighbours 5 N at 2.48–2.79 Å
Mo ×2 at 0.7510 0.7289 0.5067; neighbours 4 N at 1.97–2.13 Å, 2 Mo at 2.65–2.73 Å
Mo ×2 at 0.7404 0.7639 0.0129; neighbours 4 N at 1.90–2.07 Å, 2 Mo at 2.61–2.67 Å
Mo ×2 at 0.6270 0.7628 0.7514; neighbours 4 N at 1.94–2.18 Å, 2 Mo at 2.65–2.67 Å
Mo ×2 at 0.8985 0.7370 0.2597; neighbours 4 N at 1.91–2.06 Å, 2 Mo at 2.61–2.73 Å
N ×2 at 0.7278 0.5890 0.6594; neighbours 2 Mo at 1.94–2.10 Å, 4 Ca at 2.40–3.03 Å
N ×2 at 0.7806 0.5783 0.3436; neighbours 2 Mo at 1.91–2.13 Å, 4 Ca at 2.34–3.04 Å
N ×2 at 0.8962 0.8579 0.8644; neighbours 2 Mo at 2.01–2.07 Å, 4 Ca at 2.48–2.77 Å
N ×2 at 0.6316 0.8583 0.1761; neighbours 2 Mo at 1.99–2.06 Å, 4 Ca at 2.55–2.96 Å
N ×2 at 0.5056 0.8553 0.5892; neighbours 2 Mo at 1.98–2.05 Å, 4 Ca at 2.34–2.83 Å
N ×2 at 0.9888 0.8481 0.4387; neighbours 2 Mo at 1.97–2.06 Å, 4 Ca at 2.46–2.84 Å
N ×2 at 0.4886 0.6614 0.9156; neighbours 2 Mo at 1.90–2.18 Å, 4 Ca at 2.41–2.93 Å
N ×2 at 0.0311 0.6634 0.0893; neighbours 2 Mo at 2.03 Å, 4 Ca at 2.46–2.63 Å
Volume 136.0 Å³ per formula unit, formation energy -0.617 eV/atom